Crystal structure (calculated, from a machine-learned potential, ±0.7 kcal/mol per atom)

### Bi14RhSi2I12
Space group P-1 (No. 2), 58 atoms in the conventional cell
Cell: a = 10.170 Å, b = 10.402 Å, c = 20.008 Å, α = 90.75 °, β = 91.29 °, γ = 91.82 °
Si ×2; neighbours 4 Bi at 2.82–2.93 Å
Si ×2; neighbours 1 Si at 2.38 Å, 1 I at 2.62 Å, 2 Bi at 2.74 Å
Bi ×2; neighbours 1 Rh at 2.66 Å, 4 I at 3.12–3.46 Å
Bi ×2; neighbours 1 I at 3.83 Å
Bi ×2; neighbours 1 Si at 2.93 Å, 2 I at 3.63–3.67 Å
Bi ×2; neighbours 1 Si at 2.76 Å, 2 I at 3.52–3.69 Å
Bi ×2; neighbours 1 Rh at 2.70 Å, 4 I at 3.10–3.27 Å
Bi ×2; neighbours 1 Si at 2.82 Å, 3 I at 3.63–3.79 Å
Bi ×2; neighbours 1 Si at 2.84 Å, 2 I at 3.70–3.80 Å
Bi ×2; neighbours 1 Rh at 2.70 Å, 4 I at 3.10–3.24 Å
Bi ×2; neighbours 1 I at 3.80 Å
Bi ×2; neighbours 1 Si at 2.74 Å, 2 I at 3.49–3.77 Å
Bi ×2; neighbours 4 I at 3.14–3.17 Å
Bi ×2; neighbours 1 Rh at 2.68 Å, 4 I at 3.06–3.44 Å
Bi ×2; neighbours 1 Rh at 2.70 Å, 4 I at 3.15–3.20 Å
Bi ×2; neighbours 1 Si at 2.90 Å, 2 I at 3.71 Å
Rh ×1; neighbours 4 Bi at 2.66–2.68 Å
Rh ×1; neighbours 6 Bi at 2.70 Å
I ×2; neighbours 1 Si at 2.62 Å, 2 Bi at 3.44–3.46 Å
I ×2; neighbours 3 Bi at 3.16–3.67 Å
I ×2; neighbours 3 Bi at 3.14–3.80 Å
I ×2; neighbours 3 Bi at 3.13–3.63 Å
I ×2; neighbours 4 Bi at 3.14–3.83 Å
I ×2; neighbours 2 Bi at 3.12–3.17 Å
I ×2; neighbours 3 Bi at 3.15–3.71 Å
I ×2; neighbours 4 Bi at 3.10–3.80 Å
I ×2; neighbours 3 Bi at 3.15–3.69 Å
I ×2; neighbours 4 Bi at 3.14–3.79 Å
I ×2; neighbours 4 Bi at 3.10–3.71 Å
I ×2; neighbours 4 Bi at 3.06–3.52 Å
Volume 1057.4 Å³ per formula unit, formation energy -91 kcal/mol